## Crystal structures (computed, from a machine-learned potential, ±5 kJ/mol per atom)

SrCeN2
Space group R-3m (No. 166), 12 atoms in the conventional cell
Cell: a = 3.612 Å, c = 17.875 Å
Sr ×3 at 0.3333 0.6667 0.6667; neighbours 6 N at 2.72 Å
Ce ×3 at 0.0000 0.0000 0.5000; neighbours 6 N at 2.42 Å
N ×6 at 0.3333 0.6667 0.4310; neighbours 3 Ce at 2.42 Å, 3 Sr at 2.72 Å
Volume 67.3 Å³ per formula unit, formation energy -506 kJ/mol
Same arrangement of atoms: NaTbS2, KPrO2, LiFeO2, Mn2TeSe

---

BaN2
Space group C2/c (No. 15), 12 atoms in the conventional cell
Cell: a = 7.114 Å, b = 4.374 Å, c = 7.226 Å, β = 104.90 °
Ba ×4 at 0.5000 0.2983 0.7500; neighbours 10 N at 2.63–3.02 Å
N ×8 at 0.2973 0.8549 0.5456; neighbours 1 N at 1.22 Å, 5 Ba at 2.63–3.02 Å
Volume 54.3 Å³ per formula unit, formation energy -142 kJ/mol

---

Ba7B4S13
Space group C2/c (No. 15), 96 atoms in the conventional cell
Cell: a = 10.092 Å, b = 23.845 Å, c = 10.092 Å, β = 90.13 °
Ba ×4 at 0.0000 0.0088 0.7500; neighbours 8 S at 3.22–3.33 Å
Ba ×8 at 0.7796 0.3252 0.1436; neighbours 8 S at 3.09–3.38 Å
Ba ×4 at 0.0000 0.4980 0.2500; neighbours 8 S at 3.18–3.26 Å
Ba ×8 at 0.8939 0.1722 0.4699; neighbours 8 S at 3.11–3.32 Å
Ba ×4 at 0.0000 0.3319 0.7500; neighbours 9 S at 3.04–3.42 Å
B ×8 at 0.6803 0.3880 0.8496; neighbours 3 S at 1.81–1.86 Å
B ×8 at 0.5990 0.1167 0.5674; neighbours 3 S at 1.81–1.85 Å
S ×8 at 0.6873 0.3101 0.8465; neighbours 1 B at 1.86 Å, 5 Ba at 3.16–3.35 Å
S ×8 at 0.7432 0.4234 0.7044; neighbours 1 B at 1.81 Å, 4 Ba at 3.19–3.42 Å
S ×8 at 0.9544 0.4182 0.0009; neighbours 1 B at 1.81 Å, 4 Ba at 3.18–3.30 Å
S ×4 at 0.5000 0.2954 0.2500; neighbours 5 Ba at 3.04–3.12 Å
S ×8 at 0.3999 0.4244 0.5144; neighbours 1 B at 1.81 Å, 4 Ba at 3.11–3.38 Å
S ×8 at 0.7652 0.4199 0.3521; neighbours 1 B at 1.82 Å, 4 Ba at 3.09–3.33 Å
S ×8 at 0.9026 0.3057 0.4383; neighbours 1 B at 1.85 Å, 5 Ba at 3.18–3.35 Å
Volume 607.1 Å³ per formula unit, formation energy -4098 kJ/mol